# Crystal structure (computed, ±5 kJ/mol per atom)

Sr3MoN4
Space group Pbca (No. 61), 64 atoms in the conventional cell
Cell: a = 9.685 Å, b = 11.489 Å, c = 10.477 Å
Sr ×8 at 0.9738 0.6029 0.1262
Sr ×8 at 0.6344 0.6459 0.0260
Sr ×8 at 0.3071 0.8847 0.2879
Mo ×8 at 0.3100 0.6119 0.1008
N ×8 at 0.4427 0.5057 0.1583
N ×8 at 0.3890 0.7247 0.9973
N ×8 at 0.1875 0.9697 0.4956
N ×8 at 0.2147 0.6778 0.2379
Volume 145.7 Å³ per formula unit, formation energy -743 kJ/mol